Crystal structures (computed, machine-learned potential, ±1.2 kcal/mol per atom)

YbGdAg2
Space group Fm-3m (No. 225), 16 atoms in the conventional cell
Cell: a = 7.262 Å
Yb ×4 at 0.5000 0.0000 0.0000; neighbours 8 Ag at 3.14 Å, 6 Gd at 3.63 Å
Gd ×4 at 0.0000 0.0000 0.0000; neighbours 8 Ag at 3.14 Å, 6 Yb at 3.63 Å
Ag ×8 at 0.2500 0.2500 0.2500; neighbours 4 Gd at 3.14 Å, 4 Yb at 3.14 Å
Volume 95.7 Å³ per formula unit, formation energy −24 kcal/mol
Same arrangement of atoms: LiLuHg2, NaAcTl2, LiSmIn2, CaYbGa2

Gd2AgZn
Space group Fm-3m (No. 225), 16 atoms in the conventional cell
Cell: a = 7.224 Å
Gd ×8 at 0.7500 0.7500 0.2500; neighbours 4 Ag at 3.13 Å, 4 Zn at 3.13 Å, 6 Gd at 3.61 Å
Zn ×4 at 0.0000 0.0000 0.0000; neighbours 8 Gd at 3.13 Å
Ag ×4 at 0.0000 0.0000 0.5000; neighbours 8 Gd at 3.13 Å
Volume 94.2 Å³ per formula unit, formation energy −27 kcal/mol
Same arrangement of atoms: Na2CdHg, Y2CdHg, Ca2HgGa, LiTm2Ir